Relaxed crystal structures (calculated, from a machine-learned potential, ±0.05 eV/atom)

K2TiGe3O9
Space group C2 (No. 5), 180 atoms in the conventional cell
Cell: a = 20.595 Å, b = 11.968 Å, c = 10.316 Å, β = 90.37 °
K ×4 at 0.1452 0.8447 0.2480
K ×4 at 0.9838 0.3644 0.2189
K ×4 at 0.2024 0.2102 0.6993
K ×4 at 0.6904 0.6776 0.2824
K ×4 at 0.3072 0.3219 0.2144
K ×4 at 0.9872 0.6241 0.7142
Ti ×4 at 0.8317 0.5009 0.2495
Ti ×4 at 0.5008 0.5006 0.7495
Ti ×4 at 0.1664 0.4985 0.2469
Ge ×4 at 0.4018 0.5961 0.5133
Ge ×4 at 0.0827 0.3727 0.4863
Ge ×4 at 0.1455 0.6887 0.5067
Ge ×4 at 0.2744 0.5613 0.0067
Ge ×4 at 0.8552 0.3084 0.9961
Ge ×4 at 0.7273 0.4369 0.4966
Ge ×4 at 0.0826 0.6278 0.9867
Ge ×4 at 0.0961 0.9024 0.9817
Ge ×2 at 0.0000 0.1951 0.0000
Ge ×2 at 0.0000 0.8017 0.5000
O ×4 at 0.5787 0.4320 0.8233
O ×4 at 0.1654 0.6360 0.3555
O ×4 at 0.2391 0.5632 0.1579
O ×4 at 0.2413 0.4275 0.6588
O ×4 at 0.8955 0.5536 0.8760
O ×4 at 0.9832 0.8616 0.6463
O ×4 at 0.1061 0.4454 0.6232
O ×4 at 0.6782 0.4418 0.0156
O ×4 at 0.1795 0.3630 0.1426
O ×4 at 0.7766 0.5781 0.1251
O ×4 at 0.8804 0.7587 0.0058
O ×4 at 0.1628 0.3690 0.8570
O ×4 at 0.1677 0.8315 0.5068
O ×4 at 0.0611 0.6960 0.5233
O ×4 at 0.6806 0.5577 0.5182
O ×4 at 0.0496 0.9369 0.1117
O ×4 at 0.4185 0.5588 0.6707
O ×4 at 0.0604 0.3006 0.0221
O ×4 at 0.8326 0.1677 0.0035
O ×4 at 0.0920 0.5622 0.8393
O ×4 at 0.8171 0.6336 0.3578
O ×4 at 0.2197 0.4192 0.3758
O ×4 at 0.9102 0.4398 0.6604
O ×2 at 0.0000 0.3375 0.5000
O ×4 at 0.1197 0.2408 0.4909
O ×4 at 0.9506 0.0619 0.3870
O ×4 at 0.9866 0.1347 0.1481
O ×2 at 0.0000 0.6612 0.0000
Volume 211.9 Å³ per formula unit, formation energy -2.279 eV/atom

---

CuTb2H4S2O12
Space group P2_1/c (No. 14), 42 atoms in the conventional cell
Cell: a = 6.270 Å, b = 6.652 Å, c = 10.716 Å, β = 98.25 °
Tb ×4 at 0.5774 0.5083 0.8191
Cu ×2 at 0.5000 0.5000 0.5000
H ×4 at 0.2502 0.7152 0.3757
H ×4 at 0.2267 0.6210 0.6136
S ×4 at 0.1392 0.3294 0.8710
O ×4 at 0.3954 0.6831 0.3624
O ×4 at 0.3784 0.6575 0.6268
O ×4 at 0.2484 0.3068 0.7561
O ×4 at 0.3041 0.4411 0.9597
O ×4 at 0.9501 0.4570 0.8400
O ×4 at 0.0907 0.1378 0.9232
Volume 221.2 Å³ per formula unit, formation energy -2.056 eV/atom

---

Ba3Ti2O7
Space group Fmm2 (No. 42), 48 atoms in the conventional cell
Cell: a = 5.654 Å, b = 21.125 Å, c = 5.669 Å
Ba ×8 at 0.5000 0.1837 0.7555
Ba ×4 at 0.5000 0.0000 0.7569
Ti ×8 at 0.5000 0.0950 0.2684
O ×8 at 0.5000 0.1867 0.2449
O ×16 at 0.2461 0.0945 0.9932
O ×4 at 0.5000 0.0000 0.2440
Volume 169.3 Å³ per formula unit, formation energy -3.379 eV/atom

---

MgRh4Mo2O12
Space group P2 (No. 3), 19 atoms in the conventional cell
Cell: a = 4.674 Å, b = 9.142 Å, c = 4.690 Å, β = 90.52 °
Mg ×1 at 0.0000 0.1922 0.0000
Mo ×1 at 0.5000 0.9804 0.0000
Mo ×1 at 0.0000 0.5035 0.5000
Rh ×1 at 0.0000 0.8286 0.5000
Rh ×1 at 0.5000 0.3314 0.0000
Rh ×1 at 0.0000 0.1607 0.5000
Rh ×1 at 0.5000 0.6596 0.0000
O ×2 at 0.8173 0.6583 0.7044
O ×2 at 0.8309 0.3311 0.7196
O ×2 at 0.3329 0.1556 0.7827
O ×2 at 0.6823 0.8300 0.2090
O ×2 at 0.1805 0.9993 0.2680
O ×2 at 0.3106 0.4937 0.7803
Volume 200.4 Å³ per formula unit, formation energy -1.398 eV/atom

---

Bi5Nb3O15
Space group Pc (No. 7), 46 atoms in the conventional cell
Cell: a = 21.592 Å, b = 5.396 Å, c = 5.451 Å, β = 90.26 °
Nb ×2 at 0.5003 0.7437 0.4738
Nb ×2 at 0.1090 0.7453 0.9678
Nb ×2 at 0.8905 0.7456 0.9636
Bi ×2 at 0.2567 0.7392 0.4892
Bi ×2 at 0.3763 0.7739 0.0362
Bi ×2 at 0.6232 0.7285 0.0262
Bi ×2 at 0.7430 0.7586 0.4806
Bi ×2 at 0.9998 0.2222 0.0290
O ×2 at 0.5172 0.9557 0.7302
O ×2 at 0.6922 0.0069 0.7254
O ×2 at 0.9035 0.0556 0.1439
O ×2 at 1.0000 0.8209 0.9276
O ×2 at 0.4116 0.1683 0.9228
O ×2 at 0.0834 0.5336 0.2366
O ×2 at 0.0966 0.0554 0.1474
O ×2 at 0.9157 0.4662 0.7343
O ×2 at 0.5891 0.3341 0.9064
O ×2 at 0.1904 0.7194 0.9706
O ×2 at 0.8091 0.7274 0.9634
O ×2 at 0.4847 0.4486 0.6397
O ×2 at 0.3076 0.4923 0.7347
O ×2 at 0.6928 0.5013 0.7138
O ×2 at 0.3070 0.9978 0.7267
Volume 317.5 Å³ per formula unit, formation energy -2.004 eV/atom

---

Na3AlSiTe4
Space group P1 (No. 1), 9 atoms in the conventional cell
Cell: a = 4.785 Å, b = 7.438 Å, c = 7.894 Å, α = 80.01 °, β = 82.42 °, γ = 75.78 °
Na ×1 at 0.6717 0.3089 0.6967
Na ×1 at 0.4473 0.7937 0.9354
Na ×1 at 0.9057 0.8092 0.4563
Al ×1 at 0.9605 0.3685 0.1019
Si ×1 at 0.3604 0.2479 0.2808
Te ×1 at 0.7693 0.0649 0.0876
Te ×1 at 0.0657 0.5656 0.8164
Te ×1 at 0.2815 0.0526 0.5625
Te ×1 at 0.5379 0.5388 0.3125
Volume 267.0 Å³ per formula unit, formation energy -0.758 eV/atom

---

Relaxed crystal structures (±0.05 eV per atom)

### KSn2Se4
Space group Cm (No. 8), 28 atoms in the conventional cell
Cell: a = 6.419 Å, b = 18.803 Å, c = 7.381 Å, β = 96.43 °
K ×4 at 0.3126 0.3437 0.9659
Sn ×2 at 0.4138 0.0000 0.3763
Sn ×4 at 0.3283 0.1889 0.5550
Sn ×2 at 0.8070 0.5000 0.8697
Se ×4 at 0.1981 0.3122 0.4571
Se ×2 at 0.1403 0.5000 0.1247
Se ×4 at 0.1357 0.0973 0.3465
Se ×2 at 0.1323 0.5000 0.6753
Se ×4 at 0.8051 0.3352 0.8808
Volume 221.3 Å³ per formula unit, formation energy −4.91 eV per formula unit

---

### SrTeO4
Space group Pbcn (No. 60), 24 atoms in the conventional cell
Cell: a = 5.565 Å, b = 13.075 Å, c = 4.987 Å
Sr ×4 at 0.0000 0.1662 0.7500
Te ×4 at 0.5000 0.9302 0.7500
O ×8 at 0.2846 0.1667 0.1327
O ×8 at 0.3134 0.0422 0.5729
Volume 90.7 Å³ per formula unit, formation energy −12.30 eV per formula unit

---

### Rb5H5O2F6
Space group Pccn (No. 56), 72 atoms in the conventional cell
Cell: a = 11.807 Å, b = 13.333 Å, c = 7.008 Å
Rb ×8 at 0.6586 0.5175 0.6056
Rb ×8 at 0.4514 0.1642 0.3628
Rb ×4 at 0.7500 0.2500 0.6807
H ×8 at 0.5623 0.0997 0.8173
H ×8 at 0.6075 0.0695 0.6091
H ×4 at 0.2500 0.2500 0.6341
O ×8 at 0.9388 0.0468 0.2186
F ×8 at 0.1767 0.6018 0.5709
F ×8 at 0.4535 0.8335 0.9958
F ×8 at 0.7655 0.8336 0.8645
Volume 275.8 Å³ per formula unit, formation energy −39.74 eV per formula unit